## BaEu2Mn2O7 polymorphs (computed, ±1.9 kcal/mol)

a) I4/mmm, 149.9 Å³ per formula unit, energy above the lowest 4.0 kcal/mol; a = 3.852 Å, c = 20.203 Å
   Ba: 12 O at 2.72–2.93 Å
   Eu: 9 O at 2.20–2.77 Å
   Mn: 6 O at 1.93–2.16 Å
   O: 1 to 2 Mn at 1.93–2.16 Å, 0 to 4 Ba at 2.72–2.93 Å, 0 to 5 Eu at 2.20–2.77 Å

b) C2, 151.8 Å³ per formula unit, energy above the lowest 0.0 kcal/mol; a = 5.528 Å, b = 19.990 Å, c = 5.494 Å, β = 90.1 °
   Ba: 12 O at 2.68–3.12 Å
   Eu: 9 O at 2.20–3.27 Å
   Mn: 6 O at 1.94–2.25 Å
   O: 1 to 2 Mn at 1.94–2.25 Å, 0 to 5 Eu at 2.20–3.27 Å, 0 to 4 Ba at 2.68–3.12 Å


## Relaxed crystal structures (±6 kJ/mol per atom)

### BaEu3
Space group P6_3/mmc (No. 194), 8 atoms in the conventional cell
Cell: a = 8.344 Å, c = 6.791 Å
Ba ×2 at 0.6667 0.3333 0.2500
Eu ×6 at 0.3292 0.1646 0.7500
Volume 204.7 Å³ per formula unit, formation energy 4 kJ/mol
Same arrangement of atoms: MgZr3, Hg3Sn, SrYb3, Dy3Lu

### VCr2Al
Space group P2/m (No. 10), 4 atoms in the conventional cell
Cell: a = 2.549 Å, b = 4.147 Å, c = 4.972 Å, β = 99.53 °
Al ×1 at 0.0000 0.0000 0.0000
V ×1 at 0.5000 0.0000 0.5000
Cr ×2 at 0.2789 0.5000 0.7497
Volume 51.8 Å³ per formula unit, formation energy -18 kJ/mol

### ThV2H4O9
Space group P-1 (No. 2), 32 atoms in the conventional cell
Cell: a = 7.001 Å, b = 7.368 Å, c = 7.682 Å, α = 77.71 °, β = 74.92 °, γ = 86.00 °
Th ×2 at 0.6408 0.7553 0.9160
V ×2 at 0.2034 0.6633 0.7454
V ×2 at 0.2747 0.7047 0.2952
H ×2 at 0.5911 0.7802 0.5198
H ×2 at 0.8207 0.7830 0.4911
H ×2 at 0.7732 0.0117 0.1306
H ×2 at 0.9015 0.8259 0.1625
O ×2 at 0.3854 0.5469 0.1586
O ×2 at 0.3408 0.7992 0.8182
O ×2 at 0.3901 0.9045 0.1600
O ×2 at 0.9738 0.7537 0.7549
O ×2 at 0.1980 0.4555 0.8815
O ×2 at 0.3367 0.6546 0.5105
O ×2 at 0.0350 0.7186 0.3249
O ×2 at 0.6944 0.8167 0.5679
O ×2 at 0.8147 0.8943 0.0901
Volume 186.9 Å³ per formula unit, formation energy -3484 kJ/mol

### DyB6
Space group Pm-3m (No. 221), 7 atoms in the conventional cell
Cell: a = 4.085 Å
Dy ×1 at 0.5000 0.5000 0.5000
B ×6 at 0.6988 0.0000 0.0000
Volume 68.2 Å³ per formula unit, formation energy -290 kJ/mol
Same arrangement of atoms: TbB6, TmB6, KB6, ThB6


## Relaxed crystal structures (±0.03 eV/atom)

### BaSrEuWO6
Space group P-1 (No. 2), 20 atoms in the conventional cell
Cell: a = 5.937 Å, b = 6.023 Å, c = 8.443 Å, α = 89.30 °, β = 89.08 °, γ = 89.93 °
Ba ×2 at 0.9959 0.9663 0.7509; neighbours 11 O at 2.63–3.60 Å
Sr ×1 at 0.0000 0.5000 0.0000; neighbours 6 O at 2.41–2.46 Å
Sr ×1 at 0.5000 0.0000 0.5000; neighbours 6 O at 2.42 Å
Eu ×2 at 0.5161 0.4593 0.7519; neighbours 8 O at 2.50–3.20 Å
W ×1 at 0.5000 0.0000 0.0000; neighbours 6 O at 1.92–1.94 Å
W ×1 at 0.0000 0.5000 0.5000; neighbours 6 O at 1.92–1.94 Å
O ×2 at 0.2352 0.8213 0.0303; neighbours 1 W at 1.92 Å, 1 Sr at 2.41 Å, 2 Ba at 2.63–2.90 Å, 1 Eu at 2.90 Å
O ×2 at 0.2494 0.3099 0.4446; neighbours 1 W at 1.93 Å, 1 Sr at 2.43 Å, 2 Eu at 2.55–3.20 Å, 2 Ba at 2.79–3.60 Å
O ×2 at 0.3302 0.2655 0.0534; neighbours 1 W at 1.94 Å, 1 Sr at 2.46 Å, 2 Eu at 2.53–2.98 Å, 1 Ba at 2.88 Å
O ×2 at 0.1885 0.7514 0.4498; neighbours 1 W at 1.92 Å, 1 Sr at 2.43 Å, 2 Ba at 2.63–3.07 Å, 1 Eu at 2.75 Å
O ×2 at 0.4302 0.0480 0.7809; neighbours 1 W at 1.92 Å, 1 Sr at 2.42 Å, 1 Eu at 2.54 Å, 2 Ba at 2.64–3.40 Å
O ×2 at 0.1013 0.5090 0.7169; neighbours 1 W at 1.94 Å, 1 Sr at 2.46 Å, 1 Eu at 2.50 Å, 2 Ba at 2.84–3.34 Å
Volume 150.9 Å³ per formula unit, formation energy -2.992 eV/atom

### BaSrEuWO6
Space group P2/c (No. 13), 40 atoms in the conventional cell
Cell: a = 8.425 Å, b = 8.466 Å, c = 11.902 Å, β = 134.55 °
Ba ×2 at 0.0000 0.7328 0.7500; neighbours 12 O at 2.65–3.61 Å
Ba ×2 at 0.0000 0.7703 0.2500; neighbours 10 O at 2.69–3.06 Å
Sr ×2 at 0.0000 0.5000 0.5000; neighbours 6 O at 2.41–2.46 Å
Sr ×2 at 0.5000 0.0000 0.5000; neighbours 6 O at 2.42 Å
Eu ×2 at 0.5000 0.2342 0.2500; neighbours 8 O at 2.46–3.30 Å
Eu ×2 at 0.5000 0.2978 0.7500; neighbours 8 O at 2.50–3.21 Å
W ×2 at 0.0000 0.0000 0.0000; neighbours 6 O at 1.92–1.94 Å
W ×2 at 0.5000 0.5000 0.0000; neighbours 6 O at 1.91–1.95 Å
O ×4 at 0.2398 0.0605 0.0205; neighbours 1 W at 1.93 Å, 1 Sr at 2.42 Å, 1 Eu at 2.46 Å, 2 Ba at 2.72–3.61 Å
O ×4 at 0.2274 0.4770 0.9469; neighbours 1 W at 1.92 Å, 1 Sr at 2.41 Å, 2 Ba at 2.69–2.75 Å, 2 Eu at 3.21–3.30 Å
O ×4 at 0.8123 0.9573 0.7795; neighbours 1 W at 1.92 Å, 1 Sr at 2.42 Å, 2 Ba at 2.65–2.95 Å, 1 Eu at 2.90 Å
O ×4 at 0.6661 0.5454 0.7197; neighbours 1 W at 1.95 Å, 1 Sr at 2.45 Å, 2 Eu at 2.51–2.68 Å, 1 Ba at 3.02 Å
O ×4 at 0.0994 0.7821 0.0474; neighbours 1 W at 1.94 Å, 1 Sr at 2.46 Å, 1 Eu at 2.50 Å, 2 Ba at 3.04–3.06 Å
O ×4 at 0.5042 0.7195 0.0402; neighbours 1 W at 1.91 Å, 1 Sr at 2.42 Å, 1 Eu at 2.53 Å, 2 Ba at 3.04–3.07 Å
Volume 151.2 Å³ per formula unit, formation energy -2.993 eV/atom

### BaSrEuWO6
Space group P-4n2 (No. 118), 20 atoms in the conventional cell
Cell: a = 5.889 Å, c = 8.620 Å
Ba ×2 at 0.5000 0.0000 0.7500; neighbours 12 O at 2.75–3.33 Å
Sr ×2 at 0.0000 0.5000 0.7500; neighbours 8 O at 2.59–2.95 Å
Eu ×2 at 0.5000 0.5000 0.5000; neighbours 6 O at 2.37–2.38 Å
W ×2 at 0.5000 0.5000 0.0000; neighbours 6 O at 1.92–1.94 Å
O ×4 at 0.5000 0.5000 0.7745; neighbours 1 W at 1.94 Å, 1 Eu at 2.37 Å, 2 Sr at 2.95 Å, 2 Ba at 2.95 Å
O ×8 at 0.8421 0.7151 0.5116; neighbours 1 W at 1.92 Å, 1 Eu at 2.38 Å, 1 Sr at 2.59 Å, 2 Ba at 2.75–3.33 Å
Volume 149.5 Å³ per formula unit, formation energy -2.978 eV/atom
Same arrangement of atoms: BaCaEuWO6, SrCaNdSbO6

### BaSrEuWO6
Space group P42_12 (No. 90), 20 atoms in the conventional cell
Cell: a = 5.906 Å, c = 8.639 Å
Ba ×2 at 0.5000 0.5000 0.0000; neighbours 12 O at 2.72–3.47 Å
Sr ×2 at 0.5000 0.0000 0.7515; neighbours 6 O at 2.35–2.42 Å
Eu ×2 at 0.5000 0.5000 0.5000; neighbours 8 O at 2.60–2.96 Å
W ×2 at 0.5000 0.0000 0.2587; neighbours 6 O at 1.91–1.96 Å
O ×2 at 0.5000 0.0000 0.0321; neighbours 1 W at 1.96 Å, 1 Sr at 2.42 Å, 4 Ba at 2.97 Å
O ×2 at 0.5000 0.0000 0.4799; neighbours 1 W at 1.91 Å, 1 Sr at 2.35 Å, 4 Eu at 2.96 Å
O ×8 at 0.7136 0.6528 0.7410; neighbours 1 W at 1.92 Å, 1 Sr at 2.41 Å, 1 Eu at 2.60 Å, 2 Ba at 2.72–3.47 Å
Volume 150.7 Å³ per formula unit, formation energy -2.968 eV/atom

### Ba2EuTaO6
Space group I4/m (No. 87), 20 atoms in the conventional cell
Cell: a = 5.972 Å, c = 8.545 Å
Ba ×4 at 0.5000 0.0000 0.7500; neighbours 12 O at 2.79–3.24 Å
Eu ×2 at 0.0000 0.0000 0.0000; neighbours 6 O at 2.28 Å
Ta ×2 at 0.5000 0.5000 0.0000; neighbours 6 O at 1.99 Å
O ×8 at 0.8052 0.2709 0.5000; neighbours 1 Ta at 1.99 Å, 1 Eu at 2.28 Å, 4 Ba at 2.79–3.24 Å
O ×4 at 0.5000 0.5000 0.7665; neighbours 1 Ta at 2.00 Å, 1 Eu at 2.28 Å, 4 Ba at 2.99 Å
Volume 152.4 Å³ per formula unit, formation energy -3.387 eV/atom
Same arrangement of atoms: Ba2YTaO6, Sr2FeReO6, Sr2NiMoO6, Ca2MnTiO6

### Ba2EuTi2Ta3O15
Space group P1 (No. 1), 46 atoms in the conventional cell
Cell: a = 3.943 Å, b = 12.326 Å, c = 12.349 Å, α = 89.96 °, β = 89.93 °, γ = 89.97 °
Ba ×1 at 0.9999 0.6534 0.1858; neighbours 12 O at 2.77–3.37 Å
Ba ×1 at 0.0083 0.3468 0.8140; neighbours 12 O at 2.75–3.37 Å
Ba ×1 at 0.9998 0.1535 0.3144; neighbours 12 O at 2.77–3.36 Å
Ba ×1 at 0.0035 0.8465 0.6856; neighbours 12 O at 2.77–3.37 Å
Eu ×1 at 0.9996 0.5000 0.4999; neighbours 12 O at 2.48–2.90 Å
Eu ×1 at 0.0223 1.0000 0.9999; neighbours 12 O at 2.42–2.98 Å
Ta ×1 at 0.5025 0.2875 0.5776; neighbours 6 O at 1.95–2.02 Å
Ta ×1 at 0.4989 0.7125 0.4223; neighbours 6 O at 1.95–2.02 Å
Ta ×1 at 0.5042 0.2127 0.0775; neighbours 6 O at 1.94–2.02 Å
Ta ×1 at 0.5034 0.7873 0.9224; neighbours 6 O at 1.95–2.02 Å
Ta ×1 at 0.5174 0.5000 1.0000; neighbours 6 O at 1.90–2.04 Å
Ta ×1 at 0.4822 1.0000 0.5000; neighbours 6 O at 1.90–2.04 Å
Ti ×1 at 0.5365 0.5764 0.7087; neighbours 6 O at 1.79–2.18 Å
Ti ×1 at 0.4599 0.4236 0.2911; neighbours 6 O at 1.80–2.18 Å
Ti ×1 at 0.5400 0.0762 0.7912; neighbours 6 O at 1.79–2.18 Å
Ti ×1 at 0.5385 0.9239 0.2088; neighbours 6 O at 1.79–2.18 Å
O ×1 at 0.5020 0.8388 0.5170; neighbours 2 Ta at 1.95–2.00 Å, 2 Ba at 2.86 Å
O ×1 at 0.4996 0.1611 0.4830; neighbours 2 Ta at 1.95–2.00 Å, 2 Ba at 2.87 Å
O ×1 at 0.4926 0.3391 0.9830; neighbours 2 Ta at 1.95–2.00 Å, 2 Ba at 2.83–2.91 Å
O ×1 at 0.4922 0.6610 0.0171; neighbours 2 Ta at 1.95–2.00 Å, 2 Ba at 2.85–2.89 Å
O ×1 at 0.4947 0.5040 0.8438; neighbours 1 Ti at 1.90 Å, 1 Ta at 1.93 Å, 2 Ba at 2.75–2.83 Å
O ×1 at 0.4947 0.4962 0.1563; neighbours 1 Ti at 1.90 Å, 1 Ta at 1.93 Å, 2 Ba at 2.77–2.80 Å
O ×1 at 0.5049 0.9967 0.3437; neighbours 1 Ti at 1.90 Å, 1 Ta at 1.93 Å, 2 Ba at 2.77–2.80 Å
O ×1 at 0.5052 0.0033 0.6563; neighbours 1 Ti at 1.90 Å, 1 Ta at 1.93 Å, 2 Ba at 2.78 Å
O ×1 at 0.4925 0.6135 0.5525; neighbours 1 Ti at 1.99 Å, 1 Ta at 2.02 Å, 2 Eu at 2.48–2.52 Å
O ×1 at 0.5048 0.3866 0.4477; neighbours 1 Ti at 1.99 Å, 1 Ta at 2.02 Å, 2 Eu at 2.49–2.52 Å
O ×1 at 0.4931 0.1147 0.9471; neighbours 1 Ti at 1.99 Å, 1 Ta at 2.01 Å, 2 Eu at 2.42–2.60 Å
O ×1 at 0.4927 0.8854 0.0528; neighbours 1 Ti at 1.99 Å, 1 Ta at 2.02 Å, 2 Eu at 2.42–2.60 Å
O ×1 at 0.4916 0.4263 0.6527; neighbours 1 Ta at 1.95 Å, 1 Ti at 1.98 Å, 2 Eu at 2.86–2.90 Å, 2 Ba at 2.92–3.01 Å
O ×1 at 0.5059 0.5736 0.3474; neighbours 1 Ta at 1.95 Å, 1 Ti at 1.98 Å, 2 Eu at 2.86–2.89 Å, 2 Ba at 2.96–2.99 Å
O ×1 at 0.4802 0.0732 0.1517; neighbours 1 Ta at 1.95 Å, 1 Ti at 1.98 Å, 2 Eu at 2.76–2.98 Å, 2 Ba at 2.93–3.04 Å
O ×1 at 0.4805 0.9268 0.8484; neighbours 1 Ta at 1.95 Å, 1 Ti at 1.99 Å, 2 Eu at 2.75–2.98 Å, 2 Ba at 2.93–3.04 Å
O ×1 at 0.9877 0.5734 0.6896; neighbours 2 Ti at 1.79–2.18 Å, 1 Eu at 2.51 Å, 2 Ba at 3.19–3.37 Å
O ×1 at 0.0087 0.4263 0.3106; neighbours 2 Ti at 1.80–2.18 Å, 1 Eu at 2.51 Å, 2 Ba at 3.20–3.36 Å
O ×1 at 0.9895 0.0731 0.8103; neighbours 2 Ti at 1.79–2.18 Å, 1 Eu at 2.51 Å, 2 Ba at 3.19–3.37 Å
O ×1 at 0.9883 0.9267 0.1895; neighbours 2 Ti at 1.79–2.18 Å, 1 Eu at 2.51 Å, 2 Ba at 3.19–3.37 Å
O ×1 at 0.9998 0.3021 0.5733; neighbours 2 Ta at 1.97–1.99 Å, 1 Eu at 2.60 Å, 1 Ba at 3.02 Å
O ×1 at 0.9995 0.6979 0.4267; neighbours 2 Ta at 1.98 Å, 1 Eu at 2.60 Å, 1 Ba at 3.02 Å
O ×1 at 0.9947 0.1982 0.0736; neighbours 2 Ta at 1.94–2.02 Å, 1 Eu at 2.61 Å, 1 Ba at 3.02 Å
O ×1 at 0.9946 0.8017 0.9264; neighbours 2 Ta at 1.95–2.01 Å, 1 Eu at 2.61 Å, 1 Ba at 3.02 Å
O ×1 at 0.4977 0.7823 0.2796; neighbours 1 Ti at 1.96 Å, 1 Ta at 1.96 Å, 2 Ba at 2.78 Å
O ×1 at 0.5009 0.2177 0.7204; neighbours 1 Ti at 1.96 Å, 1 Ta at 1.96 Å, 2 Ba at 2.76–2.81 Å
O ×1 at 0.4984 0.2819 0.2206; neighbours 1 Ti at 1.96 Å, 1 Ta at 1.96 Å, 2 Ba at 2.78 Å
O ×1 at 0.4983 0.7181 0.7794; neighbours 1 Ti at 1.96 Å, 1 Ta at 1.96 Å, 2 Ba at 2.77–2.79 Å
O ×1 at 0.9989 0.5000 0.0001; neighbours 2 Ta at 1.90–2.04 Å, 2 Ba at 2.97 Å
O ×1 at 0.9991 1.0000 0.5000; neighbours 2 Ta at 1.90–2.04 Å, 2 Ba at 2.97 Å
Volume 300.1 Å³ per formula unit, formation energy -3.328 eV/atom


## BaMgEuFe2O5 polymorphs (±7 meV/atom)

A) I4mm, 140.2 Å³ per formula unit, energy above the lowest 0 meV/atom
   Ba: 8 O at 2.83–2.85 Å
   Eu: 8 O at 2.50–2.79 Å
   Mg: 4 O at 1.97 Å
   Fe: 5 O at 1.87–2.55 Å
   O: 2 Fe at 1.87–2.55 Å, 0 to 2 Eu at 2.50–2.79 Å, 0 to 4 Ba at 2.83–2.85 Å, 0 to 2 Mg at 1.97 Å
B) Pm, 150.2 Å³ per formula unit, energy above the lowest 62 meV/atom
   Ba: 6 O at 2.65–2.78 Å
   Eu: 6 O at 2.47–3.02 Å
   Mg: 4 O at 1.90–1.99 Å
   Fe: 4 O at 1.93–2.16 Å, 1 Fe at 2.50 Å
   O: 1 to 2 Fe at 1.93–2.16 Å, 0 to 2 Eu at 2.47–3.02 Å, 0 to 2 Ba at 2.65–2.78 Å, 0 to 2 Mg at 1.90–1.99 Å
C) P1, 168.2 Å³ per formula unit, energy above the lowest 27 meV/atom
   Ba: 6 O at 2.51–3.49 Å
   Eu: 5 O at 2.43–2.58 Å
   Mg: 5 O at 2.00–2.18 Å
   Fe: 3 O at 1.83–1.97 Å, 1 Fe at 2.65 Å
   O: 1 to 2 Fe at 1.83–1.97 Å, 1 Mg at 2.00–2.18 Å, 1 Eu at 2.43–2.58 Å, 1 to 2 Ba at 2.51–3.49 Å


## LiBa2Cu4EuO8 polymorphs (±2 kcal/mol)

A) Pm, 241.4 Å³ per formula unit, energy above the lowest 24.5 kcal/mol; a = 3.908 Å, b = 3.803 Å, c = 16.347 Å, β = 96.6 °
   Ba: 6 to 10 O at 2.69–3.14 Å
   Li: 4 O at 2.08–2.11 Å
   Eu: 8 O at 2.30–2.66 Å
   Cu: 4 to 5 O at 1.87–2.16 Å
   O: 1 to 3 Cu at 1.87–2.16 Å, 0 to 4 Ba at 2.69–3.14 Å, 0 to 2 Li at 2.08–2.11 Å, 0 to 2 Eu at 2.30–2.66 Å
B) P1, 213.1 Å³ per formula unit, energy above the lowest 2.4 kcal/mol; a = 3.827 Å, b = 3.921 Å, c = 14.321 Å, α = 90.6 °, β = 97.4 °, γ = 90.0 °
   Ba: 8 to 10 O at 2.68–3.60 Å
   Li: 5 O at 1.87–2.34 Å
   Eu: 8 O at 2.33–2.58 Å
   Cu: 4 to 5 O at 1.86–2.18 Å
   O: 0 to 2 Li at 1.87–2.34 Å, 1 to 3 Cu at 1.86–2.18 Å, 1 to 4 Ba at 2.68–3.60 Å, 0 to 2 Eu at 2.33–2.58 Å
C) Cm, 211.1 Å³ per formula unit, energy above the lowest 51.5 kcal/mol; a = 3.986 Å, b = 27.197 Å, c = 3.895 Å, β = 91.5 °
   Ba: 10 O at 2.75–3.22 Å
   Li: 4 O at 2.01 Å
   Eu: 8 O at 2.28–2.64 Å
   Cu: 4 to 5 O at 1.86–2.10 Å
   O: 2 to 3 Cu at 1.86–2.10 Å, 2 to 4 Ba at 2.75–3.22 Å, 0 to 1 Li at 2.01 Å, 0 to 2 Eu at 2.28–2.64 Å
D) P2/m, 208.7 Å³ per formula unit, energy above the lowest 9.7 kcal/mol; a = 3.919 Å, b = 3.794 Å, c = 14.152 Å, β = 97.4 °
   Ba: 10 O at 2.75–3.20 Å
   Li: 4 O at 2.26 Å
   Eu: 8 O at 2.41–2.44 Å
   Cu: 4 to 5 O at 1.84–2.38 Å
   O: 2 to 3 Cu at 1.84–2.38 Å, 2 to 4 Ba at 2.75–3.20 Å, 0 to 2 Eu at 2.41–2.44 Å, 0 to 2 Li at 2.26 Å
E) P1, 208.2 Å³ per formula unit, energy above the lowest 0.0 kcal/mol; a = 3.843 Å, b = 3.881 Å, c = 14.179 Å, α = 82.6 °, β = 83.0 °, γ = 89.9 °
   Ba: 9 to 10 O at 2.71–3.14 Å
   Li: 3 O at 1.96–2.12 Å
   Eu: 8 O at 2.35–2.50 Å
   Cu: 4 to 5 O at 1.86–2.21 Å
   O: 1 to 3 Cu at 1.86–2.21 Å, 0 to 2 Li at 1.96–2.12 Å, 1 to 4 Ba at 2.71–3.14 Å, 0 to 2 Eu at 2.35–2.50 Å